Crystal structure (calculated, ±0.03 eV per atom)

MgCu3Mo4O12
Space group Imm2 (No. 44), 40 atoms in the conventional cell
Cell: a = 7.496 Å, b = 7.514 Å, c = 7.466 Å
Mg ×2 at 0.5000 0.0000 0.5805
Cu ×2 at 0.0000 0.0000 0.4970
Cu ×2 at 0.0000 0.5000 0.4991
Cu ×2 at 0.5000 0.5000 0.4947
Mo ×8 at 0.2464 0.7449 0.7482
O ×4 at 0.0000 0.6816 0.2937
O ×4 at 0.5000 0.8121 0.1949
O ×4 at 0.2877 0.5000 0.1751
O ×8 at 0.1831 0.2014 0.9966
O ×4 at 0.2031 0.0000 0.3100
Volume 210.3 Å³ per formula unit, formation energy -33.38 eV per formula unit